## Relaxed crystal structures (calculated, from a machine-learned potential, ±0.07 eV per atom)

Li3Sn3P4O16
Space group P1 (No. 1), 78 atoms in the conventional cell
Cell: a = 8.208 Å, b = 8.950 Å, c = 13.365 Å, α = 87.81 °, β = 88.20 °, γ = 88.16 °
Li: neighbours 3 to 5 O at 1.81–2.40 Å
Sn: neighbours 3 to 7 O at 1.99–2.84 Å
P: neighbours 4 O at 1.48–1.58 Å
O: neighbours 1 P at 1.48–1.58 Å, 0 to 2 Sn at 1.99–2.84 Å, 0 to 2 Li at 1.81–2.40 Å
Volume 326.7 Å³ per formula unit, formation energy -60.20 eV per formula unit

Ti6BGe2
Space group P-62m (No. 189), 9 atoms in the conventional cell
Cell: a = 6.821 Å, c = 3.345 Å
Ti ×3 at 0.0000 0.7638 0.5000
Ti ×3 at 0.0000 0.3952 0.0000
Ge ×2 at 0.3333 0.6667 0.5000
B ×1 at 0.0000 0.0000 0.0000
Volume 134.8 Å³ per formula unit, formation energy -5.84 eV per formula unit

URu2Si2
Space group I4/mmm (No. 139), 10 atoms in the conventional cell
Cell: a = 4.127 Å, c = 9.525 Å
U ×2 at 0.0000 0.0000 0.0000
Si ×4 at 0.5000 0.5000 0.1277
Ru ×4 at 0.5000 0.0000 0.2500
Volume 81.1 Å³ per formula unit, formation energy -3.76 eV per formula unit

Li4Co2Ni3Fe3O16
Space group Cm (No. 8), 56 atoms in the conventional cell
Cell: a = 9.725 Å, b = 5.594 Å, c = 9.035 Å, β = 90.33 °
Li ×2 at 0.6685 0.0000 0.8933
Li ×2 at 0.9970 0.0000 0.9975
Li ×2 at 0.9977 0.0000 0.4972
Li ×2 at 0.8340 0.5000 0.3959
Fe ×4 at 0.5836 0.7565 0.2121
Fe ×2 at 0.6686 0.5000 0.7121
Co ×2 at 0.6664 0.0000 0.4855
Co ×2 at 0.8332 0.5000 0.9831
Ni ×2 at 0.8300 0.0000 0.2139
Ni ×4 at 0.9149 0.2548 0.7139
O ×4 at 0.5834 0.7450 0.6006
O ×2 at 0.5196 0.0000 0.3416
O ×2 at 0.6686 0.0000 0.1052
O ×2 at 0.9989 0.0000 0.3084
O ×2 at 0.9982 0.0000 0.8083
O ×4 at 0.7383 0.7796 0.3420
O ×2 at 0.6645 0.5000 0.1016
O ×2 at 0.8353 0.0000 0.5966
O ×4 at 0.7597 0.2810 0.8396
O ×2 at 0.8341 0.5000 0.6088
O ×4 at 0.9189 0.2504 0.0995
O ×2 at 0.9801 0.5000 0.8435
Volume 245.7 Å³ per formula unit, formation energy -40.00 eV per formula unit

Nd3Ti3Se2O8
Space group P2_1/m (No. 11), 32 atoms in the conventional cell
Cell: a = 9.740 Å, b = 3.905 Å, c = 13.440 Å, β = 110.86 °
Nd ×2 at 0.4116 0.2500 0.5836
Nd ×2 at 0.5904 0.2500 0.9092
Nd ×2 at 0.0495 0.7500 0.6616
Ti ×2 at 0.0467 0.2500 0.0927
Ti ×2 at 0.3197 0.2500 0.2710
Ti ×2 at 0.8126 0.7500 0.1004
Se ×2 at 0.1615 0.7500 0.4807
Se ×2 at 0.3890 0.7500 0.7532
O ×2 at 0.8727 0.7500 0.7481
O ×2 at 0.1212 0.2500 0.7581
O ×2 at 0.3873 0.2500 0.9697
O ×2 at 0.5564 0.7500 0.5835
O ×2 at 0.1745 0.7500 0.9245
O ×2 at 0.3613 0.7500 0.2647
O ×2 at 0.9965 0.7500 0.0692
O ×2 at 0.7436 0.7500 0.8870
Volume 238.9 Å³ per formula unit, formation energy -52.05 eV per formula unit

Zr2RuCu
Space group Fm-3m (No. 225), 16 atoms in the conventional cell
Cell: a = 6.503 Å
Zr ×8 at 0.2500 0.7500 0.7500
Cu ×4 at 0.0000 0.0000 0.5000
Ru ×4 at 0.5000 0.5000 0.0000
Volume 68.8 Å³ per formula unit, formation energy -1.41 eV per formula unit